Relaxed crystal structures (computed, from a machine-learned potential, ±1.2 kcal/mol per atom)

NaSrTbSeO6
Space group F-43m (No. 216), 40 atoms in the conventional cell
Cell: a = 7.953 Å
Na ×4 at 0.7500 0.7500 0.2500; neighbours 12 O at 2.82 Å
Sr ×4 at 0.7500 0.7500 0.7500; neighbours 12 O at 2.82 Å
Tb ×4 at 0.5000 0.0000 0.0000; neighbours 6 O at 2.20 Å
Se ×4 at 0.0000 0.5000 0.5000; neighbours 6 O at 1.78 Å
O ×24 at 0.7238 0.5000 0.0000; neighbours 1 Se at 1.78 Å, 1 Tb at 2.20 Å, 2 Na at 2.82 Å, 2 Sr at 2.82 Å
Volume 125.7 Å³ per formula unit, formation energy -531 kcal/mol

Mg3Pd5
Space group Pbam (No. 55), 16 atoms in the conventional cell
Cell: a = 5.420 Å, b = 10.563 Å, c = 4.196 Å
Mg ×2 at 0.0000 0.0000 0.0000; neighbours 10 Pd at 2.59–3.46 Å, 4 Mg at 3.14 Å
Mg ×4 at 0.1639 0.6383 0.5000; neighbours 10 Pd at 2.65–2.84 Å, 3 Mg at 3.14–3.42 Å
Pd ×4 at 0.1782 0.8891 0.5000; neighbours 6 Mg at 2.59–2.80 Å, 7 Pd at 2.86–3.04 Å
Pd ×4 at 0.3964 0.7429 0.0000; neighbours 6 Mg at 2.63–3.46 Å, 8 Pd at 2.71–3.35 Å
Pd ×2 at 0.0000 0.5000 0.0000; neighbours 6 Mg at 2.71 Å, 8 Pd at 2.77–3.35 Å
Volume 120.1 Å³ per formula unit, formation energy -120 kcal/mol